Relaxed crystal structures (calculated, machine-learned potential, ±1.2 kcal/mol per atom)

GaFeN2
Space group Pna2_1 (No. 33), 16 atoms in the conventional cell
Cell: a = 5.543 Å, b = 6.421 Å, c = 5.174 Å
Ga ×4 at 0.0828 0.8750 0.0037; neighbours 4 N at 1.94 Å
Fe ×4 at 0.0825 0.3752 0.0025; neighbours 4 N at 1.96 Å
N ×4 at 0.0822 0.8767 0.3815; neighbours 2 Ga at 1.94 Å, 2 Fe at 1.96 Å
N ×4 at 0.0852 0.3729 0.3822; neighbours 2 Ga at 1.94 Å, 2 Fe at 1.96 Å
Volume 46.0 Å³ per formula unit, formation energy −20 kcal/mol

CoSnO3
Space group Pm (No. 6), 5 atoms in the conventional cell
Cell: a = 4.016 Å, b = 3.147 Å, c = 5.405 Å, β = 109.79 °
Co ×1 at 0.5135 0.0000 0.5687; neighbours 5 O at 1.95–2.11 Å
Sn ×1 at 0.8578 0.5000 0.2041; neighbours 6 O at 2.04–2.09 Å
O ×1 at 0.7416 0.0000 0.9494; neighbours 1 Co at 1.95 Å, 2 Sn at 2.04 Å
O ×1 at 0.4046 0.5000 0.3020; neighbours 2 Sn at 2.06–2.08 Å, 2 Co at 2.08 Å
O ×1 at 0.9825 0.0000 0.4757; neighbours 2 Co at 2.02–2.11 Å, 2 Sn at 2.09 Å
Volume 64.3 Å³ per formula unit, formation energy −184 kcal/mol

MgFe12O12F12
Space group Pm (No. 6), 37 atoms in the conventional cell
Cell: a = 9.366 Å, b = 3.017 Å, c = 14.240 Å, β = 90.51 °
Mg ×1 at 0.7477 0.5000 0.3245; neighbours 1 F at 1.87 Å, 5 O at 1.94–2.17 Å
Fe ×1 at 0.9998 0.5000 0.9951; neighbours 5 O at 1.97 Å, 1 F at 2.09 Å
Fe ×1 at 0.0155 0.5000 0.3309; neighbours 3 F at 1.99–2.06 Å, 3 O at 2.19–2.25 Å
Fe ×1 at 0.9955 0.5000 0.6781; neighbours 6 F at 1.98–2.08 Å
Fe ×1 at 0.7775 0.0000 0.1471; neighbours 3 O at 1.83–1.99 Å, 3 F at 1.99–2.28 Å
Fe ×1 at 0.7561 0.0000 0.4991; neighbours 3 O at 1.92–2.13 Å, 3 F at 1.97–2.06 Å
Fe ×1 at 0.7431 0.0000 0.8569; neighbours 3 O at 1.85–1.89 Å, 3 F at 2.15–2.22 Å
Fe ×1 at 0.4694 0.5000 0.3469; neighbours 3 O at 1.81–2.06 Å, 3 F at 1.99–2.39 Å
Fe ×1 at 0.4887 0.5000 0.9931; neighbours 4 O at 1.90–1.97 Å, 2 F at 2.11 Å
Fe ×1 at 0.4822 0.5000 0.6716; neighbours 3 O at 1.86–1.92 Å, 3 F at 2.07–2.16 Å
Fe ×1 at 0.2542 0.0000 0.1369; neighbours 3 O at 1.83–1.88 Å, 3 F at 2.19–2.29 Å
Fe ×1 at 0.2674 0.0000 0.5096; neighbours 3 O at 1.86–1.92 Å, 3 F at 2.06–2.09 Å
Fe ×1 at 0.2761 0.0000 0.8341; neighbours 3 O at 1.86–1.91 Å, 3 F at 2.06–2.08 Å
O ×1 at 0.8698 0.0000 0.2737; neighbours 3 Fe at 1.99–2.19 Å, 2 Mg at 2.03 Å
O ×1 at 0.9069 0.0000 0.9303; neighbours 3 Fe at 1.85–1.97 Å
O ×1 at 0.8565 0.5000 0.0965; neighbours 3 Fe at 1.83–1.98 Å
O ×1 at 0.8492 0.5000 0.4440; neighbours 3 Fe at 1.92–2.25 Å, 1 Mg at 1.94 Å
O ×1 at 0.6446 0.5000 0.9025; neighbours 3 Fe at 1.89–1.96 Å
O ×1 at 0.6085 0.0000 0.3841; neighbours 3 Fe at 2.06–2.13 Å, 2 Mg at 2.17 Å
O ×1 at 0.3966 0.0000 0.9387; neighbours 3 Fe at 1.86–1.90 Å
O ×1 at 0.4022 0.0000 0.6062; neighbours 3 Fe at 1.86–1.92 Å
O ×1 at 0.3620 0.5000 0.1028; neighbours 3 Fe at 1.88–1.97 Å
O ×1 at 0.3447 0.5000 0.4434; neighbours 3 Fe at 1.81–1.92 Å
O ×1 at 0.3552 0.5000 0.7710; neighbours 3 Fe at 1.86–1.91 Å
O ×1 at 0.1032 0.0000 0.0547; neighbours 3 Fe at 1.83–1.98 Å
F ×1 at 0.8886 0.0000 0.6078; neighbours 3 Fe at 1.97–2.06 Å
F ×1 at 0.8387 0.5000 0.7701; neighbours 3 Fe at 1.98–2.15 Å
F ×1 at 0.6309 0.5000 0.2176; neighbours 1 Mg at 1.87 Å, 3 Fe at 2.28–2.39 Å
F ×1 at 0.6468 0.5000 0.5661; neighbours 3 Fe at 2.06–2.16 Å
F ×1 at 0.6055 0.0000 0.0639; neighbours 3 Fe at 1.99–2.11 Å
F ×1 at 0.6055 0.0000 0.7295; neighbours 3 Fe at 2.07–2.22 Å
F ×1 at 0.3836 0.0000 0.2744; neighbours 3 Fe at 1.99–2.29 Å
F ×1 at 0.1541 0.5000 0.2261; neighbours 3 Fe at 1.99–2.19 Å
F ×1 at 0.1540 0.5000 0.8902; neighbours 3 Fe at 2.06–2.09 Å
F ×1 at 0.1448 0.5000 0.5707; neighbours 3 Fe at 2.08 Å
F ×1 at 0.1101 0.0000 0.4076; neighbours 3 Fe at 2.06 Å
F ×1 at 0.1076 0.0000 0.7376; neighbours 3 Fe at 2.02–2.08 Å
Volume 402.4 Å³ per formula unit, formation energy −1794 kcal/mol

Na3Li4Mn5O9
Space group P1 (No. 1), 21 atoms in the conventional cell
Cell: a = 5.766 Å, b = 5.794 Å, c = 8.794 Å, α = 77.45 °, β = 84.37 °, γ = 61.19 °
Na ×1 at 0.6957 0.1471 0.4871; neighbours 6 O at 2.31–2.70 Å
Na ×1 at 0.3248 0.8309 0.4988; neighbours 6 O at 2.33–2.74 Å
Na ×1 at 0.9846 0.5536 0.4779; neighbours 6 O at 2.30–2.97 Å
Li ×1 at 0.9559 0.3135 0.0558; neighbours 4 O at 1.87–2.17 Å
Li ×1 at 0.7379 0.9819 0.0734; neighbours 4 O at 1.81–2.32 Å
Li ×1 at 0.2891 0.6472 0.0352; neighbours 3 O at 1.85–2.09 Å
Li ×1 at 0.3452 0.0103 0.9537; neighbours 4 O at 1.85–2.12 Å
Mn ×1 at 0.3221 0.2484 0.2461; neighbours 4 O at 1.85–2.00 Å
Mn ×1 at 0.6295 0.6067 0.2400; neighbours 4 O at 2.00–2.03 Å
Mn ×1 at 0.9916 0.0869 0.7599; neighbours 4 O at 1.97–2.11 Å
Mn ×1 at 0.6974 0.7211 0.7734; neighbours 4 O at 2.03–2.09 Å
Mn ×1 at 0.3472 0.4162 0.7693; neighbours 4 O at 2.07–2.11 Å
O ×1 at 0.3325 0.3050 0.0136; neighbours 4 Li at 1.86–2.20 Å, 2 Mn at 2.00–2.11 Å
O ×1 at 0.6403 0.6722 0.0069; neighbours 4 Li at 1.87–2.32 Å, 2 Mn at 2.00–2.03 Å
O ×1 at 0.9891 0.2907 0.3026; neighbours 2 Mn at 1.85–2.02 Å, 1 Li at 2.17 Å, 3 Na at 2.38–2.74 Å
O ×1 at 0.3544 0.4976 0.3307; neighbours 2 Mn at 1.85–2.01 Å, 3 Na at 2.30–2.61 Å
O ×1 at 0.6296 0.9199 0.3072; neighbours 2 Mn at 1.88–2.03 Å, 1 Li at 2.10 Å, 3 Na at 2.43–2.47 Å
O ×1 at 0.6716 0.4482 0.6662; neighbours 3 Mn at 2.07 Å, 3 Na at 2.44–2.54 Å
O ×1 at 0.3561 0.0879 0.7063; neighbours 3 Mn at 2.07–2.11 Å, 1 Li at 2.12 Å, 3 Na at 2.66–2.97 Å
O ×1 at 0.0149 0.7691 0.6704; neighbours 3 Mn at 2.07–2.10 Å, 3 Na at 2.33–2.44 Å
O ×1 at 0.0285 0.0008 0.9884; neighbours 4 Li at 1.81–1.87 Å, 1 Mn at 1.97 Å
Volume 251.3 Å³ per formula unit, formation energy −914 kcal/mol